## Relaxed crystal structure (computed, ±3 kJ/mol per atom)

Eu2HfZrO6
Space group Fm-3m (No. 225), 40 atoms in the conventional cell
Cell: a = 8.228 Å
Eu ×8 at 0.7500 0.7500 0.7500; neighbours 12 O at 2.91 Å
Hf ×4 at 0.5000 0.0000 0.0000; neighbours 6 O at 2.05 Å
Zr ×4 at 0.0000 0.0000 0.0000; neighbours 6 O at 2.06 Å
O ×24 at 0.7494 0.0000 0.0000; neighbours 1 Hf at 2.05 Å, 1 Zr at 2.06 Å, 4 Eu at 2.91 Å
Volume 139.3 Å³ per formula unit, formation energy −3508 kJ/mol
Same arrangement of atoms: TlBa2SbO6, Na2LiAuCl6, K2NaPrF6, Ba2SmReO6